## Crystal structures (computed, ±0.7 kcal/mol per atom)

### Zn2SnIrO6
Space group P2_1/c (No. 14), 20 atoms in the conventional cell
Cell: a = 5.230 Å, b = 5.249 Å, c = 9.264 Å, β = 124.17 °
Zn ×4 at 0.7615 0.9697 0.7519; neighbours 4 O at 1.99–2.07 Å
Sn ×2 at 0.5000 0.5000 0.5000; neighbours 6 O at 2.03–2.10 Å
Ir ×2 at 0.0000 0.5000 0.0000; neighbours 6 O at 1.97–2.05 Å
O ×4 at 0.1253 0.4081 0.2470; neighbours 2 Zn at 2.03–2.07 Å, 1 Ir at 2.05 Å, 1 Sn at 2.10 Å
O ×4 at 0.3967 0.1721 0.5719; neighbours 1 Zn at 1.99 Å, 1 Ir at 2.00 Å, 1 Sn at 2.03 Å
O ×4 at 0.7727 0.1758 0.9367; neighbours 1 Ir at 1.97 Å, 1 Zn at 2.00 Å, 1 Sn at 2.04 Å
Volume 105.2 Å³ per formula unit, formation energy -338 kcal/mol

---

### Sr3Ir2O7
Space group Ccce (No. 68), 48 atoms in the conventional cell, origin choice 2
Cell: a = 5.480 Å, b = 20.873 Å, c = 5.480 Å
Sr ×4 at 0.0000 0.7500 0.7500; neighbours 12 O at 2.51–3.12 Å
Sr ×8 at 0.0000 0.9373 0.7500; neighbours 9 O at 2.41–3.04 Å
Ir ×8 at 0.0000 0.1527 0.7500; neighbours 6 O at 1.99–2.03 Å
O ×8 at 0.0000 0.0557 0.7500; neighbours 1 Ir at 2.02 Å, 5 Sr at 2.47–2.74 Å
O ×16 at 0.6927 0.8464 0.4427; neighbours 2 Ir at 1.99 Å, 4 Sr at 2.41–3.12 Å
O ×4 at 0.0000 0.2500 0.7500; neighbours 2 Ir at 2.03 Å, 4 Sr at 2.74 Å
Volume 156.7 Å³ per formula unit, formation energy -563 kcal/mol

---

### Sr4Ir3O10
Space group I4/mmm (No. 139), 34 atoms in the conventional cell
Cell: a = 3.924 Å, c = 28.341 Å
Sr ×4 at 0.0000 0.0000 0.2973; neighbours 9 O at 2.41–2.79 Å
Sr ×4 at 0.0000 0.0000 0.4307; neighbours 12 O at 2.77–2.79 Å
Ir ×4 at 0.0000 0.0000 0.1417; neighbours 6 O at 1.96–2.03 Å
Ir ×2 at 0.0000 0.0000 0.0000; neighbours 6 O at 1.96–1.98 Å
O ×4 at 0.0000 0.0000 0.2123; neighbours 1 Ir at 2.00 Å, 5 Sr at 2.41–2.79 Å
O ×8 at 0.0000 0.5000 0.1393; neighbours 2 Ir at 1.96 Å, 4 Sr at 2.66–2.79 Å
O ×4 at 0.0000 0.0000 0.0699; neighbours 2 Ir at 1.98–2.03 Å, 4 Sr at 2.77 Å
O ×4 at 0.5000 0.0000 0.5000; neighbours 2 Ir at 1.96 Å, 4 Sr at 2.78 Å
Volume 218.2 Å³ per formula unit, formation energy -751 kcal/mol

---

### SrIrO3
Space group Cmcm (No. 63), 60 atoms in the conventional cell
Cell: a = 5.598 Å, b = 9.421 Å, c = 14.224 Å
Sr ×4 at 0.5000 0.5069 0.2500; neighbours 10 O at 2.59–2.84 Å
Sr ×8 at 0.5000 0.1764 0.3931; neighbours 10 O at 2.46–2.98 Å
Ir ×4 at 0.0000 0.0000 0.5000; neighbours 6 O at 1.97 Å
Ir ×8 at 0.5000 0.1612 0.6533; neighbours 6 O at 1.97–2.06 Å
O ×16 at 0.2406 0.0417 0.9025; neighbours 2 Ir at 1.97–2.00 Å, 3 Sr at 2.52–2.98 Å
O ×8 at 0.5000 0.3009 0.5454; neighbours 2 Ir at 1.98–2.02 Å, 3 Sr at 2.46–2.94 Å
O ×4 at 0.5000 0.9886 0.2500; neighbours 2 Ir at 1.97 Å, 4 Sr at 2.70–2.80 Å
O ×8 at 0.2683 0.7516 0.2500; neighbours 2 Ir at 2.06 Å, 4 Sr at 2.63–2.84 Å
Volume 62.5 Å³ per formula unit, formation energy -205 kcal/mol

---

### Sr3ZnIrO6
Space group C2/c (No. 15), 44 atoms in the conventional cell
Cell: a = 9.190 Å, b = 9.546 Å, c = 6.745 Å, β = 92.41 °
Sr ×4 at 0.0000 0.8858 0.2500; neighbours 8 O at 2.47–2.70 Å
Sr ×8 at 0.6821 0.9318 0.8866; neighbours 8 O at 2.45–2.73 Å
Zn ×4 at 0.0000 0.7477 0.7500; neighbours 6 O at 2.11–2.26 Å
Ir ×4 at 0.7500 0.7500 0.5000; neighbours 6 O at 2.00–2.05 Å
O ×8 at 0.8737 0.0870 0.0900; neighbours 1 Ir at 2.01 Å, 1 Zn at 2.21 Å, 4 Sr at 2.47–2.73 Å
O ×8 at 0.4370 0.8485 0.9531; neighbours 1 Ir at 2.00 Å, 1 Zn at 2.26 Å, 4 Sr at 2.45–2.70 Å
O ×8 at 0.7831 0.3164 0.2868; neighbours 1 Ir at 2.05 Å, 1 Zn at 2.11 Å, 4 Sr at 2.47–2.70 Å
Volume 147.8 Å³ per formula unit, formation energy -591 kcal/mol

---

### IrTeO6
Space group P2_1/c (No. 14), 16 atoms in the conventional cell
Cell: a = 4.876 Å, b = 5.134 Å, c = 8.636 Å, β = 124.30 °
Te ×2 at 0.0000 0.5000 0.0000; neighbours 6 O at 1.92 Å
Ir ×2 at 0.5000 0.5000 0.5000; neighbours 6 O at 1.91 Å
O ×4 at 0.1124 0.5428 0.2515; neighbours 1 Ir at 1.91 Å, 1 Te at 1.93 Å
O ×4 at 0.7599 0.8231 0.9311; neighbours 1 Ir at 1.91 Å, 1 Te at 1.92 Å
O ×4 at 0.4022 0.8222 0.5699; neighbours 1 Ir at 1.91 Å, 1 Te at 1.93 Å
Volume 89.3 Å³ per formula unit, formation energy -109 kcal/mol

* * *

## Crystal structures (±0.05 eV per atom)

Sc2OsIr
Space group Fm-3m (No. 225), 16 atoms in the conventional cell
Cell: a = 6.390 Å
Sc ×8 at 0.2500 0.2500 0.7500; neighbours 4 Os at 2.77 Å, 4 Ir at 2.77 Å, 6 Sc at 3.19 Å
Ir ×4 at 0.0000 0.0000 0.0000; neighbours 8 Sc at 2.77 Å, 6 Os at 3.19 Å
Os ×4 at 0.0000 0.0000 0.5000; neighbours 8 Sc at 2.77 Å, 6 Ir at 3.19 Å
Volume 65.2 Å³ per formula unit, formation energy -2.71 eV per formula unit

OsIr2Sn7
Space group Fmm2 (No. 42), 80 atoms in the conventional cell
Cell: a = 9.359 Å, b = 13.195 Å, c = 13.195 Å
Sn ×8 at 0.1622 0.5000 0.3358; neighbours 2 Os at 2.74 Å, 1 Ir at 2.75 Å, 4 Sn at 2.79–3.06 Å
Sn ×8 at 0.1640 0.5000 0.6642; neighbours 3 Ir at 2.73–2.74 Å, 4 Sn at 2.79–3.07 Å
Sn ×16 at 0.8368 0.8358 0.9992; neighbours 2 Ir at 2.73–2.75 Å, 1 Os at 2.74 Å, 4 Sn at 2.79–3.07 Å
Sn ×8 at 0.0000 0.6259 0.8760; neighbours 1 Os at 2.74 Å, 3 Ir at 2.75–2.78 Å, 4 Sn at 3.29–3.32 Å
Sn ×8 at 0.0000 0.6243 0.1260; neighbours 1 Os at 2.73 Å, 3 Ir at 2.76 Å, 4 Sn at 3.28–3.31 Å
Sn ×8 at 0.7500 0.7500 0.2520; neighbours 2 Os at 2.74 Å, 2 Ir at 2.78 Å, 4 Sn at 3.29–3.31 Å
Ir ×8 at 0.8434 0.5000 0.9997; neighbours 8 Sn at 2.74–2.76 Å, 1 Ir at 2.93 Å
Ir ×8 at 0.0000 0.8293 0.1705; neighbours 8 Sn at 2.73–2.78 Å, 1 Os at 2.93 Å
Os ×8 at 0.0000 0.6725 0.3273; neighbours 8 Sn at 2.73 Å, 1 Ir at 2.93 Å
Volume 203.7 Å³ per formula unit, formation energy -2.53 eV per formula unit

TcOsIr
Space group F-43m (No. 216), 12 atoms in the conventional cell
Cell: a = 5.837 Å
Tc ×4 at 0.2500 0.7500 0.7500; neighbours 4 Os at 2.53 Å, 4 Ir at 2.53 Å
Ir ×4 at 0.0000 0.0000 0.5000; neighbours 4 Tc at 2.53 Å, 6 Os at 2.92 Å
Os ×4 at 0.5000 0.0000 0.5000; neighbours 4 Tc at 2.53 Å, 6 Ir at 2.92 Å
Volume 49.7 Å³ per formula unit, formation energy 2.03 eV per formula unit

Tm2OsIr
Space group Fm-3m (No. 225), 16 atoms in the conventional cell
Cell: a = 6.681 Å
Tm ×8 at 0.2500 0.2500 0.2500; neighbours 4 Os at 2.89 Å, 4 Ir at 2.89 Å, 18 Tm at 3.34–4.72 Å
Ir ×4 at 0.0000 0.5000 0.0000; neighbours 8 Tm at 2.89 Å, 6 Os at 3.34 Å
Os ×4 at 0.5000 0.0000 0.5000; neighbours 8 Tm at 2.89 Å, 6 Ir at 3.34 Å
Volume 74.6 Å³ per formula unit, formation energy -2.06 eV per formula unit

IrP2
Space group P2_1/c (No. 14), 12 atoms in the conventional cell
Cell: a = 5.733 Å, b = 5.781 Å, c = 5.837 Å, β = 111.51 °
P ×4 at 0.6581 0.8807 0.8716; neighbours 1 P at 2.22 Å, 3 Ir at 2.39 Å
P ×4 at 0.8343 0.3759 0.1894; neighbours 1 P at 2.22 Å, 3 Ir at 2.31–2.33 Å
Ir ×4 at 0.7720 0.4996 0.7921; neighbours 6 P at 2.31–2.40 Å, 1 Ir at 2.84 Å
Volume 45.0 Å³ per formula unit, formation energy -2.28 eV per formula unit

RbIr2P2
Space group I4/mmm (No. 139), 10 atoms in the conventional cell
Cell: a = 3.914 Å, c = 13.434 Å
Rb ×2 at 0.0000 0.0000 0.0000; neighbours 8 P at 3.46 Å, 8 Ir at 3.89 Å, 4 Rb at 3.91 Å
P ×4 at 0.0000 0.0000 0.3458; neighbours 4 Ir at 2.34 Å, 4 Rb at 3.46 Å
Ir ×4 at 0.0000 0.5000 0.2500; neighbours 4 P at 2.34 Å, 4 Ir at 2.77 Å, 4 Rb at 3.89 Å
Volume 102.9 Å³ per formula unit, formation energy -2.86 eV per formula unit

Sc5Ir19P12
Space group P-62m (No. 189), 36 atoms in the conventional cell
Cell: a = 12.501 Å, c = 3.859 Å
Sc ×2 at 0.3333 0.6667 0.0000; neighbours 6 P at 2.90 Å, 12 Ir at 3.02–3.64 Å, 2 Sc at 3.86 Å
Sc ×3 at 0.8196 0.0000 0.5000; neighbours 6 P at 2.89–2.95 Å, 10 Ir at 2.97–3.41 Å, 4 Sc at 3.86–3.91 Å
P ×3 at 0.1762 0.0000 0.0000; neighbours 5 Ir at 2.20–2.37 Å, 4 Sc at 2.95 Å
P ×6 at 0.1714 0.4850 0.5000; neighbours 7 Ir at 2.21–2.80 Å, 2 Sc at 2.90 Å
P ×3 at 0.6470 0.0000 0.0000; neighbours 7 Ir at 2.28–2.59 Å, 2 Sc at 2.89 Å
Ir ×3 at 0.4642 0.0000 0.0000; neighbours 5 P at 2.28–2.80 Å, 8 Ir at 2.78–3.00 Å, 2 Sc at 3.64 Å
Ir ×6 at 0.3587 0.4944 0.5000; neighbours 4 P at 2.21–2.59 Å, 5 Ir at 2.76–2.94 Å, 3 Sc at 3.02–3.41 Å
Ir ×6 at 0.1805 0.3725 0.0000; neighbours 4 P at 2.29–2.42 Å, 5 Ir at 2.75–3.00 Å, 3 Sc at 3.08–3.19 Å
Ir ×3 at 0.2856 0.0000 0.5000; neighbours 4 P at 2.34–2.37 Å, 6 Ir at 2.75–2.95 Å, 2 Sc at 3.13 Å
Ir ×1 at 0.0000 0.0000 0.0000; neighbours 3 P at 2.20 Å, 6 Sc at 2.97 Å
Volume 522.3 Å³ per formula unit, formation energy -25.89 eV per formula unit

IrSi2P4
Space group C2/m (No. 12), 14 atoms in the conventional cell
Cell: a = 6.505 Å, b = 7.344 Å, c = 5.438 Å, β = 118.83 °
Si ×4 at 0.4136 0.0000 0.6428; neighbours 2 P at 2.29 Å, 1 Si at 2.32 Å, 1 Ir at 2.41 Å
P ×8 at 0.5645 0.2759 0.8435; neighbours 2 P at 2.22–2.23 Å, 1 Si at 2.29 Å, 1 Ir at 2.37 Å
Ir ×2 at 0.0000 0.0000 0.5000; neighbours 4 P at 2.37 Å, 2 Si at 2.41 Å
Volume 113.8 Å³ per formula unit, formation energy -1.91 eV per formula unit